Lowest-energy products of mixtures of solids, 0 K (calculated)

SrTe + CrTe3: no products of lower energy found

RhI3 + NaI: no products of lower energy found

Np2Se5 + OsSe2: no products of lower energy found

Na2Te + Bi: no products of lower energy found

Bi2Te3 + CuTe: no products of lower energy found

Lu2O3 + Eu: no products of lower energy found

3 CdF2 + 2 Pu -> 3 Cd + 2 PuF3   -1057 ± 20 kJ/mol
SrCl2 + MgCl2: no products of lower energy found
RbCl + Eu: no products of lower energy found
PCl3 + PaCl5: no products of lower energy found
3 GeS + 2 Tb -> 3 Ge + Tb2S3   -979 ± 30 kJ/mol
MgSe + Lu2Se3 -> MgLu2Se4   -6 ± 20 kJ/mol
HfO2 + Pr2O3: no products of lower energy found
EuF3 + GeF4: no products of lower energy found

HgS + 2 Cs = Hg + Cs2S   -313 ± 13 kJ/mol
Np2Se5 + SiSe2: no products of lower energy found
MnF4 + Ni = MnF2 + NiF2   -417 ± 11 kJ/mol
LaCl3 + 3 K = La + 3 KCl   -235 ± 13 kJ/mol
BaCl2 + CsCl: no products of lower energy found
8 PuS2 + 5 La2S3 = La10S19 + 4 Pu2S3   -190 ± 90 kJ/mol

FeS + 2 CeS2 -> Ce2S3 + FeS2   -42 ± 18 kJ/mol
La2Te3 + Al2Te3: no products of lower energy found
ZnTe + Ca -> Zn + CaTe   -248 ± 11 kJ/mol